# Polymorphs of PrH20N5S4O16 (computed, ±7 meV/atom)

A) P-1, 403.0 Å³ per formula unit, energy above the lowest 0 meV/atom; a = 8.054 Å, b = 9.333 Å, c = 12.043 Å, α = 84.2 °, β = 70.5 °, γ = 70.9 °
   Pr: 10 O at 2.46–2.67 Å
   H: 1 N at 1.01–1.03 Å
   S: 4 O at 1.45–1.50 Å
   N: 4 H at 1.01–1.03 Å
   O: 1 S at 1.45–1.50 Å, 0 to 1 Pr at 2.46–2.67 Å
B) Cc, 402.9 Å³ per formula unit, energy above the lowest 0 meV/atom; a = 8.052 Å, b = 22.706 Å, c = 9.332 Å, β = 109.2 °
   Pr: 10 O at 2.46–2.68 Å
   H: 1 N at 1.01–1.03 Å
   S: 4 O at 1.45–1.50 Å
   N: 4 H at 1.01–1.03 Å
   O: 1 S at 1.45–1.50 Å, 0 to 1 Pr at 2.46–2.68 Å